Relaxed crystal structures (calculated, machine-learned potential, ±0.05 eV per atom)

### Mg2EuH6
Space group P4/mmm (No. 123), 9 atoms in the conventional cell
Cell: a = 3.725 Å, c = 7.923 Å
Eu ×1 at 0.0000 0.0000 0.0000; neighbours 12 H at 2.50–2.63 Å
Mg ×2 at 0.5000 0.5000 0.7255; neighbours 6 H at 1.79–2.18 Å
H ×4 at 0.5000 0.0000 0.7891; neighbours 2 Mg at 1.93 Å, 2 Eu at 2.50 Å
H ×1 at 0.5000 0.5000 0.0000; neighbours 2 Mg at 2.18 Å, 4 Eu at 2.63 Å
H ×1 at 0.5000 0.5000 0.5000; neighbours 2 Mg at 1.79 Å
Volume 109.9 Å³ per formula unit, formation energy -3.68 eV per formula unit

### VC4N2O11
Space group P2_1/c (No. 14), 72 atoms in the conventional cell
Cell: a = 9.970 Å, b = 7.652 Å, c = 14.446 Å, β = 112.03 °
V ×4 at 0.8351 0.5049 0.6772; neighbours 6 O at 1.60–2.53 Å
C ×4 at 0.0791 0.4565 0.8891; neighbours 2 O at 1.14–1.17 Å
C ×4 at 0.8432 0.8217 0.8402; neighbours 2 O at 1.15–1.17 Å
C ×4 at 0.5666 0.6880 0.5516; neighbours 2 O at 1.20–1.29 Å, 1 N at 1.55 Å
C ×4 at 0.5461 0.4838 0.7384; neighbours 2 O at 1.15–1.17 Å
N ×4 at 0.1897 0.7294 0.5606
N ×4 at 0.5030 0.7606 0.9399; neighbours 1 O at 1.20 Å, 1 C at 1.55 Å
O ×4 at 0.8507 0.3020 0.6557; neighbours 1 V at 1.60 Å
O ×4 at 0.9651 0.5999 0.6567; neighbours 1 V at 1.61 Å
O ×4 at 0.9590 0.4838 0.8359; neighbours 1 C at 1.17 Å, 1 V at 2.16 Å
O ×4 at 0.1942 0.4313 0.9449; neighbours 1 C at 1.14 Å
O ×4 at 0.8678 0.8430 0.9239; neighbours 1 C at 1.15 Å
O ×4 at 0.8169 0.7951 0.7555; neighbours 1 C at 1.17 Å, 1 V at 2.53 Å
O ×4 at 0.6676 0.5745 0.5647; neighbours 1 C at 1.29 Å, 1 V at 1.92 Å
O ×4 at 0.5189 0.7486 0.6097; neighbours 1 C at 1.20 Å
O ×4 at 0.4250 0.4954 0.7233; neighbours 1 C at 1.15 Å
O ×4 at 0.6708 0.4714 0.7573; neighbours 1 C at 1.17 Å, 1 V at 2.35 Å
O ×4 at 0.4278 0.6340 0.9270; neighbours 1 N at 1.20 Å
Volume 255.4 Å³ per formula unit, formation energy -16.24 eV per formula unit

### Co3P2O9
Space group P2_1/c (No. 14), 56 atoms in the conventional cell
Cell: a = 9.895 Å, b = 7.965 Å, c = 14.111 Å, β = 130.19 °
Co ×4 at 0.6519 0.4200 0.2402; neighbours 4 O at 1.72–1.98 Å
Co ×4 at 0.9395 0.6558 0.6106; neighbours 4 O at 1.77–1.86 Å
Co ×4 at 0.5154 0.7342 0.0450; neighbours 4 O at 1.91–2.06 Å
P ×4 at 0.8150 0.0198 0.6146; neighbours 4 O at 1.51–1.59 Å
P ×4 at 0.5410 0.5690 0.3753; neighbours 4 O at 1.51–1.57 Å
O ×4 at 0.8649 0.8759 0.5714; neighbours 1 P at 1.52 Å, 1 Co at 1.84 Å
O ×4 at 0.2937 0.6474 0.9876; neighbours 1 P at 1.51 Å, 1 Co at 1.91 Å
O ×4 at 0.0194 0.5963 0.7667; neighbours 1 P at 1.52 Å, 1 Co at 1.86 Å
O ×4 at 0.6963 0.9459 0.6441; neighbours 1 P at 1.59 Å, 2 Co at 1.98 Å
O ×4 at 0.5783 0.9364 0.1375; neighbours 1 P at 1.51 Å, 1 Co at 1.91 Å
O ×4 at 0.7312 0.5420 0.4950; neighbours 1 P at 1.53 Å, 1 Co at 1.84 Å
O ×4 at 0.5320 0.5736 0.2625; neighbours 1 P at 1.54 Å, 1 Co at 1.87 Å
O ×4 at 0.4796 0.7460 0.3847; neighbours 1 P at 1.57 Å, 2 Co at 1.94–2.06 Å
O ×4 at 0.1350 0.8705 0.1313; neighbours 2 Co at 1.72–1.77 Å
Volume 212.4 Å³ per formula unit, formation energy -24.97 eV per formula unit

### Sr2HBr2
Space group P-4m2 (No. 115), 5 atoms in the conventional cell
Cell: a = 4.209 Å, c = 7.277 Å
Sr ×2 at 0.0000 0.5000 0.6965; neighbours 2 H at 2.54 Å, 6 Br at 3.18–3.98 Å
H ×1 at 0.0000 0.0000 0.5000; neighbours 4 Sr at 2.54 Å
Br ×2 at 0.0000 0.5000 0.1493; neighbours 6 Sr at 3.18–3.98 Å
Volume 128.9 Å³ per formula unit, formation energy -7.99 eV per formula unit

### Li2CoCSO7
Space group P-1 (No. 2), 24 atoms in the conventional cell
Cell: a = 4.978 Å, b = 6.263 Å, c = 8.512 Å, α = 98.84 °, β = 95.48 °, γ = 95.35 °
Li ×2 at 0.6082 0.4798 0.2173; neighbours 4 O at 1.92–2.05 Å
Li ×2 at 0.7816 0.9668 0.1683; neighbours 4 O at 1.94–2.06 Å
Co ×2 at 0.1933 0.7400 0.3425; neighbours 6 O at 2.05–2.12 Å
C ×2 at 0.2540 0.7535 0.0576; neighbours 3 O at 1.26–1.31 Å
S ×2 at 0.2712 0.2553 0.4234; neighbours 4 O at 1.47 Å
O ×2 at 0.7042 0.2280 0.0839; neighbours 1 C at 1.26 Å, 2 Li at 1.92–1.94 Å
O ×2 at 0.0179 0.7374 0.1058; neighbours 1 C at 1.28 Å, 1 Li at 1.98 Å, 1 Co at 2.12 Å
O ×2 at 0.4574 0.7523 0.1676; neighbours 1 C at 1.31 Å, 2 Li at 2.00 Å, 1 Co at 2.08 Å
O ×2 at 0.8204 0.6526 0.4226; neighbours 1 S at 1.48 Å, 1 Li at 2.05 Å, 1 Co at 2.09 Å
O ×2 at 0.5522 0.2026 0.4484; neighbours 1 S at 1.47 Å, 1 Co at 2.05 Å
O ×2 at 0.0913 0.0582 0.3525; neighbours 1 S at 1.47 Å, 1 Li at 2.06 Å, 1 Co at 2.09 Å
O ×2 at 0.2615 0.4131 0.3121; neighbours 1 S at 1.47 Å, 1 Li at 2.01 Å, 1 Co at 2.09 Å
Volume 129.7 Å³ per formula unit, formation energy -21.89 eV per formula unit

### ScPd3B
Space group Pm-3m (No. 221), 5 atoms in the conventional cell
Cell: a = 4.174 Å
Sc ×1 at 0.0000 0.0000 0.0000; neighbours 12 Pd at 2.95 Å, 6 Sc at 4.17 Å
B ×1 at 0.5000 0.5000 0.5000; neighbours 6 Pd at 2.09 Å
Pd ×3 at 0.0000 0.5000 0.5000; neighbours 2 B at 2.09 Å, 8 Pd at 2.95 Å, 4 Sc at 2.95 Å
Volume 72.7 Å³ per formula unit, formation energy -2.74 eV per formula unit

Relaxed crystal structure (±0.7 kcal/mol per atom)

### Li3Fe4O8
Space group C2/m (No. 12), 30 atoms in the conventional cell
Cell: a = 7.980 Å, b = 8.320 Å, c = 5.701 Å, β = 134.32 °
Li ×2 at 0.5000 0.0000 0.5000; neighbours 6 O at 2.04–2.15 Å
Li ×4 at 0.7500 0.7500 0.5000; neighbours 6 O at 2.00–2.09 Å
Fe ×4 at 0.2500 0.7500 0.0000; neighbours 6 O at 2.00–2.08 Å
Fe ×2 at 0.5000 0.0000 0.0000; neighbours 6 O at 1.81–1.92 Å
Fe ×2 at 0.5000 0.5000 0.5000; neighbours 6 O at 1.97–2.04 Å
O ×4 at 0.5000 0.7413 0.5000; neighbours 3 Li at 2.00–2.15 Å, 3 Fe at 2.01–2.04 Å
O ×4 at 0.2402 0.5000 0.0001; neighbours 4 Fe at 1.92–2.08 Å, 1 Li at 2.04 Å
O ×4 at 0.0000 0.7303 0.0000; neighbours 3 Fe at 1.92–2.00 Å, 2 Li at 2.05 Å
O ×4 at 0.7728 0.5000 0.5553; neighbours 2 Fe at 1.81–1.97 Å, 3 Li at 2.05–2.09 Å
Volume 135.4 Å³ per formula unit, formation energy -618 kcal/mol